Polymorphs of LiMn2P3O10 (calculated, ±10 kJ/mol)

A) C2/c, 221.7 Å³ per formula unit, relative energy 124.3 kJ/mol
   Li: 4 O at 1.98–2.00 Å
   Mn: 4 O at 2.02–2.08 Å
   P: 4 O at 1.49–1.61 Å
   O: 1 to 2 P at 1.49–1.61 Å, 0 to 1 Mn at 2.02–2.08 Å, 0 to 1 Li at 1.98–2.00 Å

B) P2_1/m, 180.3 Å³ per formula unit, relative energy 0.0 kJ/mol
   Li: 4 O at 1.98–2.10 Å
   Mn: 6 O at 2.12–2.23 Å
   P: 4 O at 1.49–1.63 Å
   O: 1 to 2 P at 1.49–1.63 Å, 0 to 1 Li at 1.98–2.10 Å, 0 to 2 Mn at 2.12–2.23 Å

* * *

Polymorphs of LiMn2P3O12 (±7 meV/atom)

1) P2_1/c, 191.5 Å³ per formula unit, energy above the lowest 0 meV/atom; a = 8.040 Å, b = 8.371 Å, c = 13.844 Å, β = 124.7 °
   Li: 5 O at 1.93–2.29 Å
   Mn: 6 O at 1.81–1.94 Å
   P: 4 O at 1.52–1.55 Å
   O: 1 P at 1.52–1.55 Å, 1 Mn at 1.81–1.94 Å, 0 to 1 Li at 1.93–2.29 Å

2) P1, 195.0 Å³ per formula unit, energy above the lowest 66 meV/atom; a = 4.613 Å, b = 4.674 Å, c = 19.722 Å, α = 86.1 °, β = 86.1 °, γ = 66.9 °
   Li: 4 to 6 O at 1.81–2.44 Å
   Mn: 6 O at 1.79–2.28 Å
   P: 4 O at 1.46–1.59 Å
   O: 1 P at 1.46–1.59 Å, 0 to 2 Mn at 1.79–2.28 Å, 0 to 1 Li at 1.81–2.44 Å

3) C2/c, 195.0 Å³ per formula unit, energy above the lowest 75 meV/atom; a = 11.600 Å, b = 11.987 Å, c = 6.091 Å, β = 112.9 °
   Li: 6 O at 1.94–2.32 Å
   Mn: 6 O at 1.80–2.02 Å
   P: 4 O at 1.46–1.60 Å
   O: 1 P at 1.46–1.60 Å, 0 to 2 Mn at 1.80–2.02 Å, 0 to 2 Li at 1.94–2.32 Å

4) P1, 192.3 Å³ per formula unit, energy above the lowest 7 meV/atom; a = 8.063 Å, b = 8.352 Å, c = 11.421 Å, α = 89.8 °, β = 89.3 °, γ = 89.8 °
   Li: 4 to 5 O at 1.86–2.41 Å
   Mn: 6 O at 1.79–1.97 Å
   P: 4 O at 1.51–1.56 Å
   O: 1 P at 1.51–1.56 Å, 1 Mn at 1.79–1.97 Å, 0 to 2 Li at 1.86–2.41 Å

5) Pc, 192.3 Å³ per formula unit, energy above the lowest 3 meV/atom; a = 8.054 Å, b = 8.354 Å, c = 13.970 Å, β = 125.1 °
   Li: 4 to 5 O at 1.87–2.37 Å
   Mn: 6 O at 1.81–1.96 Å
   P: 4 O at 1.51–1.55 Å
   O: 1 P at 1.51–1.55 Å, 1 Mn at 1.81–1.96 Å, 0 to 1 Li at 1.87–2.37 Å

6) R-3c, 201.0 Å³ per formula unit, energy above the lowest 1 meV/atom; a = 8.304 Å, c = 20.198 Å
   Li: 6 O at 2.15 Å
   Mn: 6 O at 1.84–1.88 Å
   P: 4 O at 1.52–1.54 Å
   O: 1 P at 1.52–1.54 Å, 1 Mn at 1.84–1.88 Å, 0 to 1 Li at 2.15 Å